Crystal structures (computed, from a machine-learned potential, ±0.03 eV per atom)

Li3FeO4
Space group I-43m (No. 217), 64 atoms in the conventional cell
Cell: a = 8.037 Å
Li ×24 at 0.8783 0.6269 0.6269; neighbours 6 O at 2.02–2.17 Å
Fe ×8 at 0.1333 0.1333 0.8667; neighbours 6 O at 1.76–1.99 Å
O ×24 at 0.3515 0.1228 0.8772; neighbours 1 Fe at 1.76 Å, 5 Li at 2.02–2.17 Å
O ×8 at 0.3877 0.3877 0.6123; neighbours 3 Fe at 1.99 Å, 3 Li at 2.14 Å
Volume 64.9 Å³ per formula unit, formation energy -14.66 eV per formula unit
Same arrangement of atoms: Li3NbO4, Li3NbS4, Li3MnO4

Na3Mg3HfPS5O24
Space group P1 (No. 1), 111 atoms in the conventional cell
Cell: a = 8.646 Å, b = 8.662 Å, c = 21.974 Å, α = 90.07 °, β = 90.08 °, γ = 119.85 °
Na: neighbours 6 to 8 O at 2.25–2.99 Å
Hf: neighbours 6 O at 1.93–2.14 Å
Mg: neighbours 6 O at 1.92–2.21 Å
P: neighbours 4 O at 1.49–1.59 Å
S: neighbours 4 O at 1.44–1.51 Å
O: neighbours 0 to 1 S at 1.44–1.51 Å, 0 to 1 Mg at 1.92–2.21 Å, 0 to 2 Na at 2.25–2.99 Å, 0 to 1 P at 1.49–1.59 Å, 0 to 1 Hf at 1.93–2.14 Å
Volume 475.7 Å³ per formula unit, formation energy -86.13 eV per formula unit

Crystal structures (±0.05 eV per atom)

C3H16F7N
Space group P6_3 (No. 173), 54 atoms in the conventional cell
Cell: a = 9.810 Å, c = 5.760 Å
H ×6 at 0.9895 0.1297 0.4924; neighbours 1 F at 0.99 Å
H ×6 at 0.6210 0.8111 0.9228; neighbours 1 F at 0.95 Å
H ×6 at 0.4822 0.5708 0.5090; neighbours 1 C at 1.08 Å
H ×2 at 0.6667 0.3333 0.1885; neighbours 1 N at 1.02 Å
H ×6 at 0.7229 0.5694 0.9867; neighbours 1 C at 1.08 Å
H ×6 at 0.3803 0.5515 0.2441; neighbours 1 C at 1.09 Å
C ×6 at 0.4548 0.8258 0.4321; neighbours 3 H at 1.08 Å, 1 N at 1.48 Å
N ×2 at 0.6667 0.3333 0.0110; neighbours 1 H at 1.02 Å, 3 C at 1.48 Å
F ×6 at 0.7588 0.9818 0.9502; neighbours 1 H at 0.99 Å
F ×2 at 0.0000 0.0000 0.0545
F ×6 at 0.7090 0.1757 0.4041; neighbours 1 H at 0.95 Å
Volume 240.0 Å³ per formula unit, formation energy -26.80 eV per formula unit

---

NaFeSnO4
Space group Pmc2_1 (No. 26), 28 atoms in the conventional cell
Cell: a = 3.059 Å, b = 10.909 Å, c = 9.276 Å
Na ×2 at 0.0000 0.3974 0.7564; neighbours 8 O at 2.40–2.66 Å
Na ×2 at 0.5000 0.0960 0.2412; neighbours 8 O at 2.39–2.62 Å
Fe ×2 at 0.0000 0.8562 0.4186; neighbours 6 O at 2.01–2.08 Å
Fe ×2 at 0.0000 0.3661 0.4351; neighbours 6 O at 2.01–2.06 Å
Sn ×2 at 0.5000 0.6476 0.5849; neighbours 6 O at 2.05–2.08 Å
Sn ×2 at 0.5000 0.1389 0.5620; neighbours 6 O at 2.04–2.07 Å
O ×2 at 0.0000 0.1791 0.4189; neighbours 1 Fe at 2.05 Å, 2 Sn at 2.07 Å, 2 Na at 2.42 Å
O ×2 at 0.5000 0.3259 0.5753; neighbours 1 Sn at 2.04 Å, 2 Fe at 2.06 Å, 2 Na at 2.40 Å
O ×2 at 0.0000 0.9039 0.2045; neighbours 1 Fe at 2.05 Å, 2 Sn at 2.07 Å, 2 Na at 2.62 Å
O ×2 at 0.5000 0.5934 0.7968; neighbours 2 Fe at 2.04 Å, 1 Sn at 2.05 Å, 2 Na at 2.66 Å
O ×2 at 0.0000 0.5342 0.5246; neighbours 1 Fe at 2.01 Å, 2 Sn at 2.05 Å, 2 Na at 2.60–2.62 Å
O ×2 at 0.5000 0.9656 0.4764; neighbours 2 Fe at 2.01 Å, 1 Sn at 2.05 Å, 2 Na at 2.55–2.60 Å
O ×2 at 0.0000 0.2285 0.1195; neighbours 2 Sn at 2.07 Å, 1 Fe at 2.08 Å, 2 Na at 2.39 Å
O ×2 at 0.5000 0.2648 0.8859; neighbours 2 Fe at 2.04 Å, 1 Sn at 2.08 Å, 2 Na at 2.42 Å
Volume 77.4 Å³ per formula unit, formation energy -13.30 eV per formula unit